## Median bond lengths in relaxed crystals (computed, machine-learned potential)

bond,neighbours,"average length, median (Å)","average length, middle 80% (Å)",crystals,example
Sc–Se,6,2.70,2.68–2.71,22,Sc2MnSe4
Y–Se,6,2.84,2.83–2.89,37,SmYSe2
La–Se,6,3.01,2.98–3.02,12,LaEr4Se7

* * *

{"bond": "Sc(III)–Se", "neighbours": "6", "average length, median (Å)": "2.69", "average length, middle 80% (Å)": "2.68–2.71", "crystals": "8", "example": "AgScSe2"}
{"bond": "Y(III)–Se", "neighbours": "6", "average length, median (Å)": "2.84", "average length, middle 80% (Å)": "2.82–2.90", "crystals": "19", "example": "MgY2Se4"}
{"bond": "La(III)–Se", "neighbours": "6", "average length, median (Å)": "3.00", "average length, middle 80% (Å)": "2.95–3.02", "crystals": "5", "example": "RbLaSe2"}

* * *

| bond | neighbours | average length, median (Å) | average length, middle 80% (Å) | crystals | example |
| --- | --- | --- | --- | --- | --- |
| Ti–F | 6 | 1.95 | 1.86–1.98 | 143 | Rb2TiOF5 |
| Zr–F | 6 | 2.01 | 2.00–2.02 | 63 | CuZrH8O4F6 |
| Hf–F | 6 | 2.00 | 1.99–2.01 | 27 | HfNF5 |